# Relaxed crystal structures (calculated, machine-learned potential, ±0.05 eV per atom)

Nd2Mn22C3
Space group C2/m (No. 12), 54 atoms in the conventional cell
Cell: a = 12.232 Å, b = 10.128 Å, c = 6.638 Å, β = 122.58 °
Nd ×4; neighbours 3 C at 2.66 Å, 22 Mn at 3.23–3.60 Å
Mn ×2; neighbours 10 Mn at 2.44–2.74 Å, 2 Nd at 3.60 Å
Mn ×4; neighbours 10 Mn at 2.47–2.66 Å, 2 Nd at 3.56 Å
Mn ×2; neighbours 10 Mn at 2.48–2.68 Å, 2 Nd at 3.55 Å
Mn ×4; neighbours 12 Mn at 2.66–2.77 Å, 2 Nd at 3.30–3.33 Å
Mn ×8; neighbours 1 C at 1.90 Å, 10 Mn at 2.47–2.76 Å, 2 Nd at 3.24–3.30 Å
Mn ×8; neighbours 1 C at 1.90 Å, 10 Mn at 2.44–2.74 Å, 2 Nd at 3.24–3.30 Å
Mn ×8; neighbours 11 Mn at 2.48–3.61 Å, 2 Nd at 3.24–3.36 Å
Mn ×8; neighbours 1 C at 1.89 Å, 10 Mn at 2.48–2.76 Å, 2 Nd at 3.23–3.30 Å
C ×4; neighbours 4 Mn at 1.89 Å, 2 Nd at 2.66 Å
C ×2; neighbours 4 Mn at 1.90 Å, 2 Nd at 2.66 Å
Volume 346.5 Å³ per formula unit, formation energy -1.84 eV per formula unit

Nd12Mn5C15
Space group P-62m (No. 189), 32 atoms in the conventional cell
Cell: a = 10.672 Å, c = 5.231 Å
Nd ×3; neighbours 4 C at 2.61 Å, 4 Mn at 3.27 Å, 9 Nd at 3.56–3.95 Å
Nd ×6; neighbours 6 C at 2.46–2.84 Å, 3 Mn at 3.11–3.28 Å, 10 Nd at 3.43–5.01 Å
Nd ×3; neighbours 8 C at 2.63–2.84 Å, 4 Mn at 3.18–3.92 Å, 11 Nd at 3.78–3.95 Å
Mn ×3; neighbours 3 C at 1.83–1.93 Å, 2 Mn at 2.77 Å, 8 Nd at 3.11–3.92 Å
Mn ×2; neighbours 3 C at 1.79 Å, 9 Nd at 3.18–3.28 Å
C ×3; neighbours 1 C at 1.35 Å, 1 Mn at 1.83 Å, 4 Nd at 2.51–2.84 Å
C ×3; neighbours 2 Mn at 1.93 Å, 4 Nd at 2.46–2.62 Å
C ×3; neighbours 1 C at 1.35 Å, 6 Nd at 2.63–2.84 Å
C ×6; neighbours 1 Mn at 1.79 Å, 5 Nd at 2.61–2.80 Å
Volume 515.9 Å³ per formula unit, formation energy -11.02 eV per formula unit

Nd2Mn17C2
Space group C2/m (No. 12), 42 atoms in the conventional cell
Cell: a = 9.792 Å, b = 8.830 Å, c = 6.583 Å, β = 98.78 °
Nd ×4; neighbours 2 C at 2.56 Å, 19 Mn at 3.06–3.43 Å, 2 Nd at 3.85–5.01 Å
Mn ×4; neighbours 13 Mn at 2.40–2.76 Å, 1 Nd at 3.18 Å
Mn ×4; neighbours 10 Mn at 2.45–2.73 Å, 2 Nd at 3.22 Å
Mn ×8; neighbours 1 C at 1.91 Å, 10 Mn at 2.45–2.76 Å, 2 Nd at 3.18–3.21 Å
Mn ×2; neighbours 10 Mn at 2.47–2.68 Å, 2 Nd at 3.42 Å
Mn ×4; neighbours 10 Mn at 2.46–2.70 Å, 2 Nd at 3.41 Å
Mn ×8; neighbours 1 C at 1.93 Å, 9 Mn at 2.49–2.71 Å, 3 Nd at 3.19–3.37 Å
Mn ×4; neighbours 10 Mn at 2.52–3.68 Å, 3 Nd at 3.06–3.43 Å
C ×4; neighbours 4 Mn at 1.91–1.93 Å, 2 Nd at 2.56 Å
Volume 281.3 Å³ per formula unit, formation energy -1.24 eV per formula unit

MnC2O6
Space group P2_1/c (No. 14), 18 atoms in the conventional cell
Cell: a = 4.769 Å, b = 7.337 Å, c = 6.537 Å, β = 110.72 °
Mn ×2; neighbours 6 O at 1.88–1.94 Å, 2 C at 2.32 Å
C ×4; neighbours 3 O at 1.27–1.29 Å, 1 Mn at 2.32 Å
O ×4; neighbours 1 C at 1.29 Å, 1 Mn at 1.93 Å
O ×4; neighbours 1 C at 1.28 Å, 1 Mn at 1.94 Å
O ×4; neighbours 1 C at 1.27 Å, 1 Mn at 1.88 Å
Volume 107.0 Å³ per formula unit, formation energy -12.69 eV per formula unit

MnCO3
Space group Cc (No. 9), 20 atoms in the conventional cell
Cell: a = 7.778 Å, b = 8.231 Å, c = 5.075 Å, β = 101.75 °
Mn ×4; neighbours 4 O at 1.76–1.87 Å, 1 C at 2.24 Å, 2 Mn at 2.68 Å
C ×4; neighbours 1 O at 1.12 Å, 1 Mn at 2.24 Å
O ×4; neighbours 2 Mn at 1.76–1.87 Å
O ×4; neighbours 1 C at 1.12 Å
O ×4; neighbours 2 Mn at 1.77–1.85 Å
Volume 79.5 Å³ per formula unit, formation energy -5.05 eV per formula unit

MnC5O8
Space group Pbca (No. 61), 112 atoms in the conventional cell
Cell: a = 9.145 Å, b = 15.234 Å, c = 10.653 Å
Mn ×8; neighbours 4 O at 1.58–1.86 Å
C ×8; neighbours 1 O at 1.20 Å, 2 C at 1.53 Å
C ×8; neighbours 1 O at 1.20 Å, 2 C at 1.51–1.53 Å
C ×8; neighbours 1 O at 1.23 Å, 2 C at 1.45–1.51 Å
C ×8; neighbours 1 O at 1.21 Å, 2 C at 1.49–1.53 Å
C ×8; neighbours 1 O at 1.27 Å, 2 C at 1.45–1.49 Å
O ×8; neighbours 1 Mn at 1.58 Å
O ×8; neighbours 1 C at 1.20 Å
O ×8; neighbours 1 C at 1.20 Å
O ×8; neighbours 1 Mn at 1.58 Å
O ×8; neighbours 1 Mn at 1.58 Å
O ×8; neighbours 1 C at 1.23 Å
O ×8; neighbours 1 C at 1.27 Å, 1 Mn at 1.86 Å
O ×8; neighbours 1 C at 1.21 Å
Volume 185.5 Å³ per formula unit, formation energy -8.14 eV per formula unit